Crystal structures (calculated, ±0.05 eV per atom)

### Li5V3P8O29
Space group Cc (No. 9), 180 atoms in the conventional cell
Cell: a = 16.516 Å, b = 9.599 Å, c = 13.819 Å, β = 93.01 °
Li ×4 at 0.3790 0.2591 0.9455; neighbours 4 O at 1.88–2.09 Å
Li ×4 at 0.4605 0.2258 0.4338; neighbours 4 O at 1.90–2.04 Å
Li ×4 at 0.1594 0.0706 0.4526; neighbours 4 O at 1.92–2.19 Å
Li ×4 at 0.6185 0.2873 0.5645; neighbours 4 O at 1.94–2.13 Å
Li ×4 at 0.4803 0.4551 0.0042; neighbours 4 O at 1.96–2.08 Å
V ×4 at 0.7210 0.2740 0.7680; neighbours 6 O at 1.80–1.96 Å
V ×4 at 0.2813 0.7269 0.2327; neighbours 6 O at 1.80–2.02 Å
V ×4 at 0.5044 0.0687 0.2488; neighbours 6 O at 1.73–2.03 Å
P ×4 at 0.3829 0.3006 0.1573; neighbours 4 O at 1.47–1.59 Å
P ×4 at 0.4563 0.2228 0.6505; neighbours 4 O at 1.49–1.59 Å
P ×4 at 0.1434 0.0587 0.6610; neighbours 4 O at 1.49–1.59 Å
P ×4 at 0.3396 0.0039 0.8668; neighbours 4 O at 1.48–1.57 Å
P ×4 at 0.6208 0.2971 0.3446; neighbours 4 O at 1.49–1.60 Å
P ×4 at 0.5415 0.2329 0.8423; neighbours 4 O at 1.48–1.60 Å
P ×4 at 0.8567 0.0478 0.8356; neighbours 4 O at 1.48–1.59 Å
P ×4 at 0.6635 0.0055 0.6325; neighbours 4 O at 1.46–1.63 Å
O ×4 at 0.4128 0.4066 0.4163; neighbours 1 P at 1.48 Å, 2 Li at 1.92–2.08 Å
O ×4 at 0.3714 0.2780 0.6448; neighbours 1 P at 1.50 Å, 1 V at 1.97 Å
O ×4 at 0.4926 0.2893 0.9196; neighbours 1 P at 1.48 Å, 2 Li at 1.95–1.99 Å
O ×4 at 0.4591 0.2071 0.1781; neighbours 1 P at 1.56 Å, 1 V at 1.79 Å
O ×4 at 0.3084 0.2191 0.1793; neighbours 1 P at 1.50 Å, 1 V at 1.94 Å
O ×4 at 0.3307 0.1254 0.7905; neighbours 1 P at 1.57 Å, 1 V at 1.80 Å
O ×4 at 0.2149 0.1560 0.6487; neighbours 1 P at 1.52 Å, 1 V at 1.92 Å
O ×4 at 0.1280 0.1210 0.9363; neighbours 1 P at 1.49 Å, 2 Li at 1.92–1.99 Å
O ×4 at 0.1719 0.0916 0.1800; neighbours 1 P at 1.54 Å, 1 V at 1.92 Å, 1 Li at 2.13 Å
O ×4 at 0.4097 0.0887 0.3358; neighbours 1 P at 1.54 Å, 1 V at 2.03 Å, 1 Li at 2.04 Å
O ×4 at 0.4549 0.0634 0.6745; neighbours 1 P at 1.57 Å, 1 V at 1.80 Å
O ×4 at 0.2600 0.0824 0.3555; neighbours 1 P at 1.55 Å, 1 V at 1.92 Å, 1 Li at 2.19 Å
O ×4 at 0.3514 0.0669 0.9642; neighbours 1 P at 1.48 Å, 1 Li at 1.92 Å
O ×4 at 0.5985 0.4000 0.2562; neighbours 2 P at 1.59 Å
O ×4 at 0.0858 0.9374 0.0747; neighbours 1 P at 1.49 Å, 2 Li at 1.96–2.13 Å
O ×4 at 0.6292 0.2861 0.8509; neighbours 1 P at 1.53 Å, 1 V at 1.95 Å, 1 Li at 2.01 Å
O ×4 at 0.5052 0.2912 0.7404; neighbours 2 P at 1.59 Å
O ×4 at 0.5030 0.2493 0.5633; neighbours 1 P at 1.49 Å, 2 Li at 1.90–1.94 Å
O ×4 at 0.5480 0.1981 0.3462; neighbours 1 P at 1.53 Å, 1 V at 1.94 Å, 1 Li at 1.95 Å
O ×4 at 0.6971 0.2203 0.3216; neighbours 1 P at 1.51 Å, 1 V at 1.90 Å
O ×4 at 0.6602 0.1506 0.6780; neighbours 1 P at 1.53 Å, 1 V at 1.96 Å, 1 Li at 2.13 Å
O ×4 at 0.7758 0.1351 0.8298; neighbours 1 P at 1.58 Å, 1 V at 1.80 Å
O ×4 at 0.3865 0.6358 0.5605; neighbours 1 P at 1.47 Å, 2 Li at 1.88–1.97 Å
O ×4 at 0.8957 0.0791 0.7352; neighbours 2 P at 1.59 Å
O ×4 at 0.8389 0.1061 0.3339; neighbours 1 P at 1.51 Å, 1 V at 2.02 Å, 1 Li at 2.09 Å
O ×4 at 0.5931 0.0774 0.1876; neighbours 1 P at 1.63 Å, 1 V at 1.73 Å
O ×4 at 0.5408 0.0743 0.8319; neighbours 1 P at 1.53 Å, 1 V at 1.87 Å
O ×4 at 0.7414 0.0683 0.1712; neighbours 1 P at 1.54 Å, 1 V at 1.85 Å
O ×4 at 0.6450 0.9980 0.0278; neighbours 1 P at 1.46 Å
Volume 546.9 Å³ per formula unit, formation energy -111.65 eV per formula unit

---

### Nd10Si3Ge3
Space group P-62m (No. 189), 16 atoms in the conventional cell
Cell: a = 8.718 Å, c = 6.534 Å
Nd ×4 at 0.6667 0.3333 0.2524; neighbours 3 Si at 3.14 Å, 3 Ge at 3.15 Å, 8 Nd at 3.24–3.71 Å
Nd ×3 at 0.7498 0.7498 0.0000; neighbours 3 Ge at 3.00–3.12 Å, 2 Si at 3.49 Å, 10 Nd at 3.71–3.93 Å
Nd ×3 at 0.2497 0.2497 0.5000; neighbours 3 Si at 2.99–3.13 Å, 2 Ge at 3.49 Å, 10 Nd at 3.70–3.93 Å
Si ×3 at 0.6084 0.6084 0.5000; neighbours 9 Nd at 2.99–3.49 Å
Ge ×3 at 0.3918 0.3918 0.0000; neighbours 9 Nd at 3.00–3.49 Å
Volume 430.0 Å³ per formula unit, formation energy -11.91 eV per formula unit

---

### FeAu3
Space group Fm-3m (No. 225), 16 atoms in the conventional cell
Cell: a = 6.346 Å
Fe ×4 at 0.0000 0.0000 0.0000; neighbours 14 Au at 2.75–3.17 Å
Au ×8 at 0.2500 0.2500 0.2500; neighbours 10 Au at 2.75–3.17 Å, 4 Fe at 2.75 Å
Au ×4 at 0.0000 0.5000 0.0000; neighbours 8 Au at 2.75 Å, 6 Fe at 3.17 Å
Volume 63.9 Å³ per formula unit, formation energy 0.41 eV per formula unit
Same arrangement of atoms: V3Mo, Ni3Sn, ScAg3, Mn3Ge

---

### NaMnO4
Space group Pnma (No. 62), 24 atoms in the conventional cell
Cell: a = 10.889 Å, b = 5.349 Å, c = 6.323 Å
Na ×4 at 0.1928 0.7500 0.9269; neighbours 4 O at 2.18–2.44 Å
Mn ×4 at 0.5000 0.5000 0.0000; neighbours 6 O at 1.85–1.97 Å, 2 Mn at 2.67 Å
O ×4 at 0.3840 0.7500 0.0346; neighbours 2 Mn at 1.85 Å, 1 Na at 2.19 Å
O ×8 at 0.0740 0.6261 0.2367; neighbours 1 O at 1.33 Å, 1 Mn at 1.97 Å, 1 Na at 2.44 Å
O ×4 at 0.4119 0.2500 0.1335; neighbours 2 Mn at 1.85 Å, 1 Na at 2.18 Å
Volume 92.1 Å³ per formula unit, formation energy -7.53 eV per formula unit

---

### Sc
Space group Fm-3m (No. 225), 4 atoms in the conventional cell
Cell: a = 4.630 Å
Sc ×4 at 0.0000 0.0000 0.0000; neighbours 12 Sc at 3.27 Å
Volume 24.8 Å³ per formula unit, formation energy 0.06 eV per formula unit
Same arrangement of atoms: Re, Zn, K, Au

---

### MgSnO3
Space group Pnma (No. 62), 20 atoms in the conventional cell
Cell: a = 5.369 Å, b = 7.672 Å, c = 5.227 Å
Mg ×4 at 0.9558 0.2500 0.0010; neighbours 4 O at 2.03–2.12 Å
Sn ×4 at 0.5000 0.5000 0.0000; neighbours 6 O at 2.02–2.09 Å
O ×4 at 0.4176 0.7500 0.1334; neighbours 2 Mg at 2.04–2.12 Å, 2 Sn at 2.09 Å
O ×8 at 0.1780 0.0708 0.1726; neighbours 2 Sn at 2.02 Å, 1 Mg at 2.03 Å
Volume 53.8 Å³ per formula unit, formation energy -11.91 eV per formula unit

---

### Y4Cr13Si2Sb2O28
Space group P-1 (No. 2), 49 atoms in the conventional cell
Cell: a = 5.686 Å, b = 8.511 Å, c = 12.473 Å, α = 91.16 °, β = 98.45 °, γ = 98.30 °
Y ×2 at 0.4972 0.3314 0.4006; neighbours 6 O at 2.12–2.62 Å
Y ×2 at 0.9115 0.6598 0.4191; neighbours 5 O at 2.12–2.36 Å
Cr ×2 at 0.6309 0.3595 0.7403; neighbours 5 O at 2.01–2.11 Å
Cr ×2 at 0.7554 0.6499 0.1491; neighbours 5 O at 1.94–2.27 Å
Cr ×2 at 0.1097 0.6448 0.7374; neighbours 5 O at 1.99–2.40 Å
Cr ×2 at 0.6448 0.9994 0.4084; neighbours 4 O at 2.00–2.15 Å
Cr ×2 at 0.3311 0.3539 0.1031; neighbours 5 O at 1.85–2.17 Å
Cr ×1 at 0.0000 0.0000 0.0000; neighbours 6 O at 2.02–2.50 Å
Cr ×2 at 0.5284 0.0103 0.1397; neighbours 6 O at 1.93–2.25 Å
Si ×2 at 0.2300 0.6877 0.9941; neighbours 4 O at 1.60–1.65 Å
Sb ×2 at 0.0844 0.0145 0.2700; neighbours 3 O at 1.95–2.08 Å
O ×2 at 0.9979 0.5979 0.2634; neighbours 3 Cr at 1.94–2.10 Å, 1 Y at 2.15 Å
O ×2 at 0.5201 0.6081 0.4175; neighbours 1 Cr at 2.07 Å, 3 Y at 2.20–2.34 Å
O ×2 at 0.9495 0.6511 0.0026; neighbours 1 Si at 1.60 Å, 2 Cr at 1.91–2.27 Å
O ×2 at 0.3128 0.8790 0.9908; neighbours 1 Si at 1.63 Å, 3 Cr at 2.14–2.25 Å
O ×2 at 0.6281 0.8998 0.5512; neighbours 2 Cr at 2.00 Å, 1 Y at 2.12 Å
O ×2 at 0.2700 0.1328 0.1005; neighbours 3 Cr at 1.86–2.02 Å
O ×2 at 0.3906 0.6108 0.0933; neighbours 1 Si at 1.63 Å, 3 Cr at 2.07–2.17 Å
O ×2 at 0.3105 0.4023 0.2465; neighbours 3 Cr at 1.85–2.40 Å, 1 Y at 2.19 Å
O ×2 at 0.0662 0.0972 0.6173; neighbours 1 Sb at 1.95 Å, 1 Cr at 2.00 Å, 1 Y at 2.12 Å
O ×2 at 0.8134 0.8891 0.1571; neighbours 3 Cr at 2.01–2.50 Å, 1 Sb at 2.08 Å
O ×2 at 0.7008 0.3946 0.1158; neighbours 1 Si at 1.65 Å, 3 Cr at 2.04–2.17 Å
O ×2 at 0.3411 0.8791 0.2401; neighbours 2 Cr at 2.01–2.08 Å, 1 Sb at 2.06 Å
O ×2 at 0.3316 0.8544 0.7292; neighbours 3 Cr at 1.98–2.15 Å, 1 Y at 2.62 Å
O ×2 at 0.1057 0.6190 0.5778; neighbours 1 Cr at 1.99 Å, 3 Y at 2.18–2.36 Å
Volume 590.3 Å³ per formula unit, formation energy -114.79 eV per formula unit

---

### KMg14Y
Space group Amm2 (No. 38), 32 atoms in the conventional cell
Cell: a = 10.528 Å, b = 6.648 Å, c = 11.456 Å
K ×2 at 0.0000 0.0000 0.8301; neighbours 10 Mg at 3.31–3.40 Å, 2 Y at 3.33 Å
Y ×2 at 0.0000 0.5000 0.8434; neighbours 10 Mg at 3.24–3.39 Å, 2 K at 3.33 Å
Mg ×2 at 0.5000 0.5000 0.8322; neighbours 12 Mg at 3.14–3.35 Å
Mg ×2 at 0.5000 0.0000 0.8314; neighbours 12 Mg at 3.17–3.33 Å
Mg ×4 at 0.0000 0.2592 0.5831; neighbours 8 Mg at 3.20–3.45 Å, 2 Y at 3.24–3.39 Å, 2 K at 3.31 Å
Mg ×4 at 0.5000 0.2540 0.5849; neighbours 12 Mg at 3.14–3.38 Å
Mg ×8 at 0.2636 0.2456 0.4182; neighbours 10 Mg at 3.14–3.43 Å, 1 Y at 3.33 Å, 1 K at 3.40 Å
Mg ×4 at 0.2494 0.5000 0.6692; neighbours 11 Mg at 3.23–3.34 Å, 1 Y at 3.30 Å
Mg ×4 at 0.2579 0.0000 0.6581; neighbours 11 Mg at 3.17–3.43 Å, 1 K at 3.35 Å
Volume 400.9 Å³ per formula unit, formation energy 1.76 eV per formula unit

Crystal structures (±3 kJ/mol per atom)

### MgW2O4F4
Space group P1 (No. 1), 11 atoms in the conventional cell
Cell: a = 3.860 Å, b = 5.502 Å, c = 7.558 Å, α = 69.21 °, β = 75.44 °, γ = 69.78 °
Mg ×1 at 0.7591 0.1310 0.3690; neighbours 4 F at 1.93–1.97 Å, 2 O at 2.09–2.24 Å
W ×1 at 0.0861 0.9896 0.9881; neighbours 4 O at 1.76–2.10 Å, 2 F at 1.85–2.00 Å
W ×1 at 0.0030 0.5100 0.5070; neighbours 4 O at 1.93–1.98 Å, 2 F at 1.99–2.09 Å
O ×1 at 0.5387 0.9919 0.9941; neighbours 2 W at 1.76–2.10 Å
O ×1 at 0.0369 0.2323 0.7506; neighbours 2 W at 1.83–1.93 Å
O ×1 at 0.5293 0.4794 0.4927; neighbours 2 W at 1.93–1.96 Å, 1 Mg at 2.24 Å
O ×1 at 0.9952 0.8014 0.2595; neighbours 2 W at 1.95–1.98 Å, 1 Mg at 2.09 Å
F ×1 at 0.8195 0.3000 0.0963; neighbours 1 Mg at 1.93 Å, 1 W at 2.00 Å
F ×1 at 0.2177 0.6768 0.9177; neighbours 1 W at 1.85 Å
F ×1 at 0.7918 0.8314 0.6043; neighbours 1 Mg at 1.95 Å, 1 W at 1.99 Å
F ×1 at 0.2226 0.1936 0.3833; neighbours 2 Mg at 1.96 Å, 1 W at 2.09 Å
Volume 139.3 Å³ per formula unit, formation energy -2707 kJ/mol

### Li4Cu3FeP4O16
Space group Pm (No. 6), 28 atoms in the conventional cell
Cell: a = 4.670 Å, b = 6.046 Å, c = 9.865 Å, β = 91.00 °
Li ×2 at 0.9942 0.7475 0.0069; neighbours 6 O at 2.06–2.19 Å
Li ×2 at 0.5063 0.2542 0.4957; neighbours 6 O at 2.09–2.25 Å
Fe ×1 at 0.9660 0.5000 0.7184; neighbours 6 O at 2.05–2.21 Å
Cu ×1 at 0.0548 0.0000 0.2856; neighbours 6 O at 1.95–2.33 Å
Cu ×1 at 0.4439 0.0000 0.7857; neighbours 6 O at 1.92–2.37 Å
Cu ×1 at 0.5526 0.5000 0.2137; neighbours 6 O at 1.94–2.31 Å
P ×1 at 0.0874 0.5000 0.3997; neighbours 4 O at 1.54 Å
P ×1 at 0.4164 0.5000 0.9090; neighbours 4 O at 1.52–1.55 Å
P ×1 at 0.5743 0.0000 0.0960; neighbours 4 O at 1.53–1.55 Å
P ×1 at 0.9204 0.0000 0.5951; neighbours 4 O at 1.53 Å
O ×1 at 0.2076 0.5000 0.5459; neighbours 1 P at 1.54 Å, 1 Fe at 2.06 Å, 2 Li at 2.10 Å
O ×2 at 0.2192 0.7037 0.3311; neighbours 1 P at 1.54 Å, 2 Cu at 2.00–2.31 Å, 1 Li at 2.10 Å
O ×1 at 0.2482 0.0000 0.6064; neighbours 1 P at 1.53 Å, 1 Cu at 1.98 Å, 2 Li at 2.25 Å
O ×1 at 0.2466 0.0000 0.1041; neighbours 1 P at 1.53 Å, 1 Cu at 2.02 Å, 2 Li at 2.14 Å
O ×2 at 0.2762 0.7011 0.8370; neighbours 1 P at 1.55 Å, 1 Cu at 2.04 Å, 1 Li at 2.17 Å, 1 Fe at 2.21 Å
O ×1 at 0.3007 0.5000 0.0548; neighbours 1 P at 1.54 Å, 1 Cu at 1.94 Å, 2 Li at 2.12 Å
O ×1 at 0.6783 0.0000 0.9478; neighbours 1 P at 1.55 Å, 1 Cu at 1.92 Å, 2 Li at 2.19 Å
O ×2 at 0.7138 0.2030 0.1635; neighbours 1 P at 1.54 Å, 2 Cu at 2.01–2.33 Å, 1 Li at 2.06 Å
O ×1 at 0.7414 0.5000 0.9073; neighbours 1 P at 1.52 Å, 2 Li at 2.14 Å, 1 Fe at 2.15 Å
O ×1 at 0.7588 0.5000 0.3929; neighbours 1 P at 1.54 Å, 1 Cu at 2.00 Å, 2 Li at 2.16 Å
O ×2 at 0.7842 0.2043 0.6617; neighbours 1 P at 1.54 Å, 1 Fe at 2.05 Å, 1 Li at 2.09 Å, 1 Cu at 2.37 Å
O ×1 at 0.8148 0.0000 0.4460; neighbours 1 P at 1.54 Å, 1 Cu at 1.95 Å, 2 Li at 2.17 Å
Volume 278.5 Å³ per formula unit, formation energy -5945 kJ/mol

### Sr2Cu2TeO7
Space group Ima2 (No. 46), 48 atoms in the conventional cell
Cell: a = 25.784 Å, b = 5.149 Å, c = 5.088 Å
Sr ×8 at 0.6371 0.9971 0.9833; neighbours 9 O at 2.47–3.06 Å
Cu ×8 at 0.5566 0.0011 0.4855; neighbours 4 O at 1.85 Å
Te ×4 at 0.7500 0.5087 0.9743; neighbours 4 O at 1.96–2.01 Å
O ×4 at 0.7500 0.8727 0.8501; neighbours 2 Te at 1.98–2.01 Å, 2 Sr at 3.06 Å
O ×8 at 0.5722 0.2502 0.7353; neighbours 2 Cu at 1.85 Å, 2 Sr at 2.47 Å
O ×8 at 0.5709 0.7504 0.2353; neighbours 2 Cu at 1.85 Å, 2 Sr at 2.47 Å
O ×8 at 0.6742 0.5161 0.9971; neighbours 1 Te at 1.96 Å, 4 Sr at 2.65–2.84 Å
Volume 168.9 Å³ per formula unit, formation energy -1672 kJ/mol